# Relaxed crystal structures (computed, ±5 kJ/mol per atom)

Ce2RhSi3
Space group P6/mmm (No. 191), 12 atoms in the conventional cell
Cell: a = 8.214 Å, c = 4.193 Å
Ce ×1 at 0.0000 0.0000 0.5000; neighbours 12 Si at 3.16 Å, 8 Ce at 4.11–4.19 Å
Ce ×3 at 0.5000 0.5000 0.5000; neighbours 4 Rh at 3.16 Å, 8 Si at 3.17 Å, 8 Ce at 4.11–4.19 Å
Si ×6 at 0.1664 0.8336 0.0000; neighbours 2 Si at 2.37 Å, 1 Rh at 2.37 Å, 6 Ce at 3.16 Å
Rh ×2 at 0.3333 0.6667 0.0000; neighbours 3 Si at 2.37 Å, 6 Ce at 3.16 Å
Volume 122.5 Å³ per formula unit, formation energy -571 kJ/mol

CeRhSi2
Space group Cmcm (No. 63), 16 atoms in the conventional cell
Cell: a = 4.242 Å, b = 16.740 Å, c = 4.146 Å
Ce ×4 at 0.0000 0.3941 0.2500; neighbours 10 Si at 3.17–3.22 Å, 5 Rh at 3.21–3.59 Å, 6 Ce at 4.11–4.24 Å
Si ×4 at 0.0000 0.0389 0.2500; neighbours 1 Rh at 2.36 Å, 2 Si at 2.45 Å, 6 Ce at 3.17–3.22 Å
Si ×4 at 0.5000 0.2491 0.2500; neighbours 4 Rh at 2.39–2.42 Å, 4 Ce at 3.17–3.22 Å
Rh ×4 at 0.0000 0.1796 0.2500; neighbours 5 Si at 2.36–2.42 Å, 5 Ce at 3.21–3.59 Å
Volume 73.6 Å³ per formula unit, formation energy -383 kJ/mol

CeRh3Si2
Space group Imma (No. 74), 24 atoms in the conventional cell
Cell: a = 7.108 Å, b = 9.676 Å, c = 5.566 Å
Ce ×4 at 0.0000 0.7500 0.2879; neighbours 12 Rh at 3.10–3.54 Å, 6 Si at 3.16–3.31 Å, 2 Ce at 3.58 Å
Si ×8 at 0.0000 0.9213 0.8035; neighbours 6 Rh at 2.40–2.45 Å, 3 Ce at 3.16–3.31 Å
Rh ×4 at 0.2500 0.7500 0.7500; neighbours 4 Si at 2.45 Å, 4 Rh at 2.80 Å, 4 Ce at 3.13–3.48 Å
Rh ×8 at 0.7849 0.5000 0.5000; neighbours 4 Si at 2.40–2.42 Å, 5 Rh at 2.80–3.06 Å, 4 Ce at 3.10–3.54 Å
Volume 95.7 Å³ per formula unit, formation energy -624 kJ/mol

CeRh2Si
Space group Cmcm (No. 63), 16 atoms in the conventional cell
Cell: a = 4.028 Å, b = 17.764 Å, c = 4.061 Å
Ce ×4 at 0.5000 0.4009 0.2500; neighbours 10 Rh at 3.00–3.36 Å, 5 Si at 3.20–3.93 Å, 6 Ce at 4.03–4.07 Å
Si ×4 at 0.5000 0.1798 0.2500; neighbours 5 Rh at 2.35–2.38 Å, 5 Ce at 3.20–3.93 Å
Rh ×4 at 0.0000 0.4523 0.7500; neighbours 1 Si at 2.35 Å, 2 Rh at 2.65 Å, 6 Ce at 3.00–3.30 Å
Rh ×4 at 0.5000 0.2500 0.7500; neighbours 4 Si at 2.37 Å, 4 Rh at 2.86 Å, 4 Ce at 3.35 Å
Volume 72.6 Å³ per formula unit, formation energy -394 kJ/mol